Crystal structure (computed, ±0.03 eV/atom)

TaNbO5
Space group P2_1/c (No. 14), 56 atoms in the conventional cell
Cell: a = 13.360 Å, b = 5.546 Å, c = 13.794 Å, β = 119.97 °
Ta ×4 at 0.8406 0.7670 0.4350; neighbours 4 O at 1.80–1.86 Å
Ta ×4 at 0.6215 0.1657 0.0637; neighbours 5 O at 1.84–2.26 Å
Nb ×4 at 0.9260 0.2467 0.1450; neighbours 6 O at 1.84–2.11 Å
Nb ×4 at 0.5436 0.6671 0.1935; neighbours 6 O at 1.80–2.19 Å
O ×4 at 0.0124 0.9496 0.2333; neighbours 2 Nb at 1.84–2.03 Å
O ×4 at 0.8462 0.5036 0.0360; neighbours 1 Ta at 1.86 Å, 1 Nb at 1.96 Å
O ×4 at 0.9476 0.8087 0.3896; neighbours 1 Ta at 1.84 Å, 1 Nb at 2.00 Å
O ×4 at 0.7833 0.1458 0.1423; neighbours 1 Ta at 1.88 Å, 1 Nb at 1.97 Å
O ×4 at 0.8637 0.4775 0.5024; neighbours 1 Ta at 1.80 Å, 1 Nb at 2.11 Å
O ×4 at 0.5689 0.8469 0.0663; neighbours 2 Ta at 1.91–2.26 Å, 1 Nb at 2.19 Å
O ×4 at 0.5967 0.3803 0.1509; neighbours 1 Ta at 1.84 Å, 1 Nb at 1.95 Å
O ×4 at 0.6974 0.7719 0.3040; neighbours 1 Ta at 1.86 Å, 1 Nb at 1.94 Å
O ×4 at 0.3899 0.6702 0.0600; neighbours 1 Ta at 1.87 Å, 1 Nb at 1.96 Å
O ×4 at 0.4961 0.0006 0.2184; neighbours 2 Nb at 1.80–2.04 Å
Volume 110.7 Å³ per formula unit, formation energy -2.821 eV/atom